Relaxed crystal structures (computed, from a machine-learned potential, ±0.05 eV/atom)

### KAsO3
Space group P2_12_12_1 (No. 19), 20 atoms in the conventional cell
Cell: a = 4.548 Å, b = 5.892 Å, c = 12.818 Å
K ×4 at 0.2905 0.8174 0.6414; neighbours 8 O at 2.70–3.42 Å
As ×4 at 0.8396 0.3092 0.5781; neighbours 4 O at 1.63–1.76 Å
O ×4 at 0.7696 0.1218 0.6685; neighbours 1 As at 1.63 Å, 3 K at 2.71–2.99 Å
O ×4 at 0.7796 0.5807 0.5920; neighbours 1 As at 1.63 Å, 3 K at 2.70–3.05 Å
O ×4 at 0.7143 0.2211 0.4544; neighbours 2 As at 1.76 Å, 2 K at 3.00–3.42 Å
Volume 85.9 Å³ per formula unit, formation energy −1.780 eV/atom

### Li3Co
Space group P6_3/mmc (No. 194), 8 atoms in the conventional cell
Cell: a = 5.525 Å, c = 4.592 Å
Li ×6 at 0.3472 0.1736 0.7500; neighbours 8 Li at 2.65–2.88 Å, 4 Co at 2.76 Å
Co ×2 at 0.6667 0.3333 0.2500; neighbours 12 Li at 2.76 Å
Volume 60.7 Å³ per formula unit, formation energy 0.319 eV/atom